# Relaxed crystal structures (calculated, from a machine-learned potential, ±0.05 eV per atom)

AgCrP2S6
Space group P2/c (No. 13), 20 atoms in the conventional cell
Cell: a = 6.720 Å, b = 10.582 Å, c = 5.873 Å, β = 105.91 °
Cr ×2 at 0.5000 0.0802 0.7500
Ag ×2 at 0.5000 0.4401 0.7500
P ×4 at 0.6694 0.7540 0.7976
S ×4 at 0.7274 0.9235 0.9909
S ×4 at 0.2607 0.2305 0.5156
S ×4 at 0.2133 0.6045 0.5149
Volume 200.8 Å³ per formula unit, formation energy -4.69 eV per formula unit

MoH8N2S2O2
Space group C2/c (No. 15), 60 atoms in the conventional cell
Cell: a = 11.087 Å, b = 7.284 Å, c = 9.127 Å, β = 113.40 °
Mo ×4 at 0.5000 0.5816 0.7500
H ×8 at 0.7503 0.0180 0.7845
H ×8 at 0.7618 0.0552 0.9722
H ×8 at 0.6679 0.1938 0.8231
H ×8 at 0.6230 0.9738 0.8345
S ×8 at 0.4973 0.7601 0.5555
N ×8 at 0.7000 0.0607 0.8525
O ×8 at 0.1452 0.9474 0.8168
Volume 169.1 Å³ per formula unit, formation energy -10.31 eV per formula unit

LuHg
Space group Pm-3m (No. 221), 2 atoms in the conventional cell
Cell: a = 3.590 Å
Lu ×1 at 0.5000 0.5000 0.5000
Hg ×1 at 0.0000 0.0000 0.0000
Volume 46.3 Å³ per formula unit, formation energy -1.25 eV per formula unit

Mg14HfMn
Space group Amm2 (No. 38), 32 atoms in the conventional cell
Cell: a = 10.141 Å, b = 6.266 Å, c = 11.052 Å
Hf ×2 at 0.5000 0.0000 0.6715
Mg ×2 at 0.0000 0.5000 0.6672
Mg ×2 at 0.0000 0.0000 0.6666
Mg ×4 at 0.5000 0.7456 0.4206
Mg ×4 at 0.0000 0.7517 0.4171
Mg ×8 at 0.2563 0.7516 0.5844
Mg ×4 at 0.2601 0.0000 0.3284
Mg ×4 at 0.2507 0.5000 0.3305
Mn ×2 at 0.5000 0.5000 0.6636
Volume 351.1 Å³ per formula unit, formation energy 0.98 eV per formula unit

Ce5PdGe2
Space group I422 (No. 97), 32 atoms in the conventional cell
Cell: a = 7.738 Å, c = 14.212 Å
Ce ×4 at 0.5000 0.5000 0.7832
Ce ×16 at 0.6825 0.1632 0.8963
Ge ×8 at 0.6236 0.1236 0.2500
Pd ×2 at 0.5000 0.5000 0.0000
Pd ×2 at 0.0000 0.0000 0.0000
Volume 212.7 Å³ per formula unit, formation energy -5.30 eV per formula unit

Sm2Zn17
Space group R-3m (No. 166), 57 atoms in the conventional cell
Cell: a = 8.963 Å, c = 13.140 Å
Sm ×6 at 0.6667 0.3333 0.9979
Zn ×18 at 0.5041 0.0083 0.8470
Zn ×6 at 0.6667 0.3333 0.4328
Zn ×9 at 0.8333 0.6667 0.1667
Zn ×18 at 0.0375 0.6667 0.6667
Volume 304.8 Å³ per formula unit, formation energy -5.04 eV per formula unit